## Relaxed crystal structures (calculated, from a machine-learned potential, ±0.05 eV per atom)

### MgBi
Space group Fm-3m (No. 225), 8 atoms in the conventional cell
Cell: a = 6.018 Å
Mg ×4 at 0.0000 0.0000 0.5000; neighbours 6 Bi at 3.01 Å
Bi ×4 at 0.5000 0.5000 0.0000; neighbours 6 Mg at 3.01 Å
Volume 54.5 Å³ per formula unit, formation energy -0.34 eV per formula unit

---

### Mg6MnBi
Space group Amm2 (No. 38), 16 atoms in the conventional cell
Cell: a = 5.160 Å, b = 6.357 Å, c = 10.916 Å
Mg ×4 at 0.5000 0.7475 0.9157; neighbours 2 Mn at 3.14–3.18 Å, 8 Mg at 3.15–3.21 Å, 2 Bi at 3.15 Å
Mg ×4 at 0.0000 0.7625 0.0823; neighbours 8 Mg at 3.02–3.34 Å, 2 Mn at 3.13 Å, 2 Bi at 3.21 Å
Mg ×2 at 0.0000 0.5000 0.8306; neighbours 10 Mg at 3.10–3.21 Å, 2 Mn at 3.14 Å
Mg ×2 at 0.0000 0.5000 0.3388; neighbours 10 Mg at 3.06–3.26 Å, 2 Bi at 3.19 Å
Mn ×2 at 0.5000 0.5000 0.6670; neighbours 10 Mg at 3.13–3.18 Å, 2 Bi at 3.18 Å
Bi ×2 at 0.5000 0.5000 0.1670; neighbours 10 Mg at 3.15–3.21 Å, 2 Mn at 3.18 Å
Volume 179.0 Å³ per formula unit, formation energy 0.12 eV per formula unit

---

### Mg6MnBi
Space group Amm2 (No. 38), 16 atoms in the conventional cell
Cell: a = 5.151 Å, b = 6.343 Å, c = 10.930 Å
Mg ×4 at 0.5000 0.2410 0.0802; neighbours 2 Mn at 3.02–3.30 Å, 8 Mg at 3.06–3.29 Å, 2 Bi at 3.20 Å
Mg ×2 at 0.5000 0.5000 0.8339; neighbours 10 Mg at 3.15 Å, 2 Mn at 3.17 Å
Mg ×4 at 0.0000 0.2468 0.9140; neighbours 2 Bi at 3.11–3.21 Å, 2 Mn at 3.12 Å, 8 Mg at 3.13–3.21 Å
Mg ×2 at 0.0000 0.5000 0.6676; neighbours 10 Mg at 3.14–3.18 Å, 2 Bi at 3.17 Å
Mn ×2 at 0.5000 0.5000 0.3418; neighbours 10 Mg at 3.02–3.30 Å, 2 Bi at 3.20 Å
Bi ×2 at 0.0000 0.5000 0.1683; neighbours 10 Mg at 3.11–3.21 Å, 2 Mn at 3.20 Å
Volume 178.6 Å³ per formula unit, formation energy 0.11 eV per formula unit

---

### Mg6MnBiO8
Space group Pm (No. 6), 16 atoms in the conventional cell
Cell: a = 4.094 Å, b = 4.128 Å, c = 11.376 Å, β = 91.87 °
Mg ×1 at 0.0176 0.5000 0.4848; neighbours 6 O at 2.05–2.22 Å
Mg ×1 at 0.5190 0.0000 0.4823; neighbours 6 O at 2.05–2.17 Å
Mg ×1 at 0.5354 0.5000 0.6671; neighbours 5 O at 2.05–2.09 Å
Mg ×1 at 0.4979 0.5000 0.3018; neighbours 5 O at 2.05 Å
Mg ×1 at 0.0342 0.0000 0.6693; neighbours 5 O at 2.04–2.11 Å
Mg ×1 at 0.0050 0.0000 0.2875; neighbours 6 O at 2.05–2.23 Å
Mn ×1 at 0.9459 0.5000 0.1008; neighbours 5 O at 2.08–2.19 Å
Bi ×1 at 0.3723 0.0000 0.9613; neighbours 3 O at 2.19–2.29 Å
O ×1 at 0.0357 0.5000 0.6713; neighbours 5 Mg at 2.05–2.12 Å
O ×1 at 0.9970 0.5000 0.2892; neighbours 5 Mg at 2.05–2.22 Å, 1 Mn at 2.15 Å
O ×1 at 0.5354 0.0000 0.6730; neighbours 5 Mg at 2.04–2.17 Å
O ×1 at 0.5053 0.0000 0.3020; neighbours 5 Mg at 2.05 Å
O ×1 at 0.4521 0.5000 0.0442; neighbours 2 Mn at 2.10–2.19 Å, 2 Bi at 2.29 Å
O ×1 at 0.5175 0.5000 0.4835; neighbours 6 Mg at 2.05–2.09 Å
O ×1 at 0.0108 0.0000 0.0985; neighbours 2 Mn at 2.08 Å, 1 Mg at 2.15 Å, 1 Bi at 2.19 Å
O ×1 at 0.0190 0.0000 0.4835; neighbours 6 Mg at 2.05–2.23 Å
Volume 192.2 Å³ per formula unit, formation energy -40.50 eV per formula unit

---

### MgMn3BiO8
Space group C2/m (No. 12), 26 atoms in the conventional cell
Cell: a = 10.561 Å, b = 5.944 Å, c = 6.454 Å, β = 126.96 °
Mg ×2 at 0.0000 0.0000 0.5000; neighbours 6 O at 2.12–2.15 Å
Mn ×2 at 0.5000 0.0000 0.0000; neighbours 6 O at 2.13–2.29 Å
Mn ×4 at 0.2500 0.2500 0.0000; neighbours 6 O at 1.91–1.95 Å
Bi ×2 at 0.0000 0.5000 0.5000; neighbours 6 O at 2.13–2.16 Å
O ×8 at 0.0237 0.7506 0.7560; neighbours 2 Mn at 1.91–2.29 Å, 1 Mg at 2.12 Å, 1 Bi at 2.13 Å
O ×4 at 0.2514 0.5000 0.8061; neighbours 2 Mn at 1.95 Å, 1 Bi at 2.16 Å
O ×4 at 0.2508 0.0000 0.8068; neighbours 3 Mn at 1.94–2.13 Å, 1 Mg at 2.15 Å
Volume 161.9 Å³ per formula unit, formation energy -22.70 eV per formula unit

---

### MgMnBiO5
Space group Pbca (No. 61), 64 atoms in the conventional cell
Cell: a = 5.115 Å, b = 15.169 Å, c = 10.417 Å
Mg ×8 at 0.0056 0.4514 0.3628; neighbours 6 O at 2.05–2.22 Å
Mn ×8 at 0.4794 0.5913 0.3973; neighbours 4 O at 1.68–1.74 Å
Bi ×8 at 0.4953 0.2270 0.8595; neighbours 5 O at 2.11–2.56 Å
O ×8 at 0.4450 0.6950 0.3355; neighbours 1 Mn at 1.71 Å, 2 Bi at 2.37–2.56 Å
O ×8 at 0.8144 0.0599 0.0447; neighbours 1 Mn at 1.69 Å, 2 Mg at 2.12–2.14 Å
O ×8 at 0.8030 0.1506 0.7815; neighbours 1 Mg at 2.05 Å, 2 Bi at 2.11 Å
O ×8 at 0.1474 0.5196 0.1931; neighbours 1 Mn at 1.68 Å, 2 Mg at 2.17 Å
O ×8 at 0.6762 0.8850 0.0296; neighbours 1 Mn at 1.74 Å, 1 Mg at 2.22 Å, 1 Bi at 2.23 Å
Volume 101.0 Å³ per formula unit, formation energy -13.92 eV per formula unit


## Relaxed crystal structures (±1.2 kcal/mol per atom)

### Mg6MnBiO8
Space group Pm (No. 6), 16 atoms in the conventional cell
Cell: a = 4.164 Å, b = 4.153 Å, c = 11.195 Å, β = 95.30 °
Mg ×1 at 0.5285 0.0000 0.9800; neighbours 6 O at 2.08–2.20 Å
Mg ×1 at 0.4226 0.0000 0.6038; neighbours 5 O at 2.00–2.13 Å
Mg ×1 at 0.5760 0.5000 0.1729; neighbours 5 O at 2.08–2.17 Å
Mg ×1 at 0.4824 0.5000 0.7838; neighbours 6 O at 2.08–2.18 Å
Mg ×1 at 0.0763 0.0000 0.1697; neighbours 5 O at 2.08–2.13 Å
Mg ×1 at 0.9784 0.0000 0.7850; neighbours 6 O at 2.08–2.33 Å
Mn ×1 at 0.0292 0.5000 0.9791; neighbours 6 O at 2.08–2.26 Å
Bi ×1 at 0.8655 0.5000 0.4846; neighbours 4 O at 2.19–2.58 Å
O ×1 at 0.0789 0.5000 0.1822; neighbours 4 Mg at 2.08 Å, 1 Mn at 2.26 Å
O ×1 at 0.9834 0.5000 0.7873; neighbours 4 Mg at 2.08 Å, 1 Mn at 2.14 Å
O ×1 at 0.5756 0.0000 0.1675; neighbours 5 Mg at 2.08 Å
O ×1 at 0.4783 0.0000 0.7828; neighbours 6 Mg at 2.00–2.20 Å
O ×1 at 0.5289 0.5000 0.9784; neighbours 4 Mg at 2.08–2.17 Å, 2 Mn at 2.08 Å
O ×1 at 0.4458 0.5000 0.5886; neighbours 3 Mg at 2.09–2.18 Å, 2 Bi at 2.19–2.58 Å
O ×1 at 0.0280 0.0000 0.9782; neighbours 2 Mn at 2.08 Å, 4 Mg at 2.08–2.15 Å
O ×1 at 0.9224 0.0000 0.5759; neighbours 3 Mg at 2.08–2.33 Å, 2 Bi at 2.32 Å
Volume 192.8 Å³ per formula unit, formation energy -922 kcal/mol

### MgMn3BiO8
Space group C2/m (No. 12), 26 atoms in the conventional cell
Cell: a = 10.335 Å, b = 5.746 Å, c = 6.541 Å, β = 121.76 °
Mg ×2 at 0.0000 0.0000 0.0000; neighbours 6 O at 2.04–2.11 Å
Mn ×2 at 0.0000 0.5000 0.0000; neighbours 6 O at 1.93–2.17 Å
Mn ×4 at 0.7500 0.7500 0.0000; neighbours 6 O at 1.90–1.93 Å
Bi ×2 at 0.0000 0.5000 0.5000; neighbours 6 O at 2.38 Å
O ×8 at 0.0318 0.7362 0.8217; neighbours 2 Mn at 1.92 Å, 1 Mg at 2.04 Å, 1 Bi at 2.38 Å
O ×4 at 0.2606 0.5000 0.8131; neighbours 2 Mn at 1.93 Å, 1 Mg at 2.11 Å, 1 Bi at 2.38 Å
O ×4 at 0.2539 0.0000 0.8143; neighbours 3 Mn at 1.90–2.17 Å
Volume 165.1 Å³ per formula unit, formation energy -566 kcal/mol

### MgMn2Bi2V2O10
Space group P1 (No. 1), 17 atoms in the conventional cell
Cell: a = 5.365 Å, b = 6.946 Å, c = 7.126 Å, α = 110.19 °, β = 103.10 °, γ = 96.29 °
Mg ×1 at 0.7942 0.5338 0.1579; neighbours 5 O at 1.95–2.16 Å
Mn ×1 at 0.3178 0.3666 0.2374; neighbours 6 O at 2.09–2.26 Å
Mn ×1 at 0.6540 0.6127 0.7569; neighbours 6 O at 2.10–2.40 Å
V ×1 at 0.6685 0.1607 0.8640; neighbours 4 O at 1.72–1.84 Å
V ×1 at 0.3250 0.8185 0.1195; neighbours 4 O at 1.78–1.81 Å
Bi ×1 at 0.1412 0.7826 0.5969; neighbours 5 O at 2.09–2.49 Å
Bi ×1 at 0.8720 0.2302 0.4330; neighbours 5 O at 2.14–2.38 Å
O ×1 at 0.1747 0.6571 0.2330; neighbours 1 V at 1.81 Å, 1 Mg at 2.00 Å, 1 Mn at 2.24 Å, 1 Bi at 2.49 Å
O ×1 at 0.4314 0.0929 0.2809; neighbours 1 V at 1.80 Å, 1 Mn at 2.16 Å, 1 Bi at 2.30 Å
O ×1 at 0.6132 0.7315 0.0717; neighbours 1 V at 1.78 Å, 1 Mg at 1.95 Å, 1 Mn at 2.18 Å
O ×1 at 0.5735 0.8868 0.7050; neighbours 1 V at 1.79 Å, 1 Mn at 2.13 Å, 1 Bi at 2.22 Å
O ×1 at 0.7403 0.5077 0.4231; neighbours 1 Mg at 2.04 Å, 2 Bi at 2.14–2.46 Å, 2 Mn at 2.26–2.40 Å
O ×1 at 0.7794 0.3319 0.7393; neighbours 1 V at 1.84 Å, 1 Mn at 2.10 Å, 1 Bi at 2.24 Å
O ×1 at 0.9182 0.2392 0.1115; neighbours 1 V at 1.82 Å, 1 Mn at 2.09 Å, 1 Mg at 2.16 Å, 1 Bi at 2.38 Å
O ×1 at 0.0766 0.7841 0.8868; neighbours 1 V at 1.80 Å, 1 Bi at 2.17 Å, 1 Mn at 2.26 Å
O ×1 at 0.4510 0.2965 0.9695; neighbours 1 V at 1.72 Å, 1 Mn at 2.11 Å, 1 Mg at 2.14 Å
O ×1 at 0.2548 0.4949 0.5526; neighbours 2 Bi at 2.09–2.37 Å, 2 Mn at 2.18–2.23 Å
Volume 237.6 Å³ per formula unit, formation energy -778 kcal/mol

### MgMn2Bi2V2O10
Space group P1 (No. 1), 17 atoms in the conventional cell
Cell: a = 6.514 Å, b = 6.591 Å, c = 6.779 Å, α = 117.22 °, β = 98.37 °, γ = 100.74 °
Mg ×1 at 0.4216 0.3566 0.6792; neighbours 5 O at 1.93–2.16 Å
Mn ×1 at 0.2303 0.2487 0.1507; neighbours 6 O at 2.12–2.35 Å
Mn ×1 at 0.7942 0.7554 0.8415; neighbours 6 O at 2.10–2.29 Å
V ×1 at 0.6561 0.1727 0.8874; neighbours 4 O at 1.74–1.83 Å
V ×1 at 0.3339 0.7881 0.1153; neighbours 4 O at 1.72–1.90 Å
Bi ×1 at 0.1708 0.7497 0.5738; neighbours 6 O at 2.08–2.79 Å
Bi ×1 at 0.8171 0.2092 0.4378; neighbours 5 O at 2.07–2.48 Å
O ×1 at 0.2063 0.5967 0.1991; neighbours 1 V at 1.73 Å, 1 Mn at 2.20 Å, 1 Bi at 2.33 Å
O ×1 at 0.4517 0.1154 0.3436; neighbours 1 V at 1.90 Å, 1 Mg at 2.16 Å, 1 Bi at 2.26 Å, 1 Mn at 2.35 Å
O ×1 at 0.5157 0.7026 0.9563; neighbours 1 V at 1.72 Å, 1 Mg at 2.08 Å, 1 Mn at 2.11 Å
O ×1 at 0.5737 0.8827 0.6567; neighbours 1 V at 1.74 Å, 1 Mn at 2.29 Å, 1 Bi at 2.50 Å
O ×1 at 0.8260 0.5496 0.5015; neighbours 2 Bi at 2.07–2.24 Å, 1 Mn at 2.14 Å
O ×1 at 0.7473 0.3834 0.7901; neighbours 1 V at 1.83 Å, 1 Mg at 2.09 Å, 1 Mn at 2.27 Å, 1 Bi at 2.29 Å
O ×1 at 0.8594 0.1496 0.0832; neighbours 1 V at 1.81 Å, 2 Mn at 2.26–2.30 Å, 1 Bi at 2.32 Å
O ×1 at 0.1336 0.8570 0.9468; neighbours 1 V at 1.86 Å, 2 Mn at 2.10–2.20 Å, 1 Bi at 2.36 Å
O ×1 at 0.3944 0.2237 0.8962; neighbours 1 V at 1.80 Å, 1 Mg at 2.04 Å, 1 Mn at 2.12 Å, 1 Bi at 2.79 Å
O ×1 at 0.2013 0.4162 0.5057; neighbours 1 Mg at 1.93 Å, 2 Bi at 2.08–2.48 Å, 1 Mn at 2.20 Å
Volume 245.2 Å³ per formula unit, formation energy -767 kcal/mol

### Mg14MoBi
Space group Amm2 (No. 38), 32 atoms in the conventional cell
Cell: a = 10.250 Å, b = 6.250 Å, c = 10.888 Å
Mg ×2 at 0.0000 0.5000 0.6669; neighbours 12 Mg at 3.13–3.18 Å
Mg ×2 at 0.0000 0.0000 0.6656; neighbours 12 Mg at 3.10–3.22 Å
Mg ×4 at 0.5000 0.7499 0.4165; neighbours 2 Bi at 3.07–3.21 Å, 8 Mg at 3.08–3.19 Å, 2 Mo at 3.10–3.18 Å
Mg ×4 at 0.0000 0.7532 0.4178; neighbours 12 Mg at 3.07–3.23 Å
Mg ×8 at 0.2576 0.7414 0.5840; neighbours 10 Mg at 3.02–3.23 Å, 1 Mo at 3.03 Å, 1 Bi at 3.12 Å
Mg ×4 at 0.2595 0.0000 0.3269; neighbours 11 Mg at 3.04–3.23 Å, 1 Mo at 3.05 Å
Mg ×4 at 0.2418 0.5000 0.3362; neighbours 11 Mg at 3.07–3.19 Å, 1 Bi at 3.18 Å
Bi ×2 at 0.5000 0.0000 0.6742; neighbours 10 Mg at 3.07–3.21 Å, 2 Mo at 3.13 Å
Mo ×2 at 0.5000 0.5000 0.6620; neighbours 10 Mg at 3.03–3.18 Å, 2 Bi at 3.13 Å
Volume 348.8 Å³ per formula unit, formation energy 37 kcal/mol

### Mg6MoBi
Space group Amm2 (No. 38), 16 atoms in the conventional cell
Cell: a = 5.055 Å, b = 6.297 Å, c = 10.486 Å
Mg ×4 at 0.0000 0.2415 0.0834; neighbours 2 Mo at 2.95–3.17 Å, 8 Mg at 3.04–3.26 Å, 2 Bi at 3.13 Å
Mg ×2 at 0.0000 0.5000 0.8377; neighbours 10 Mg at 3.05–3.12 Å, 2 Mo at 3.15 Å
Mg ×4 at 0.5000 0.2356 0.9109; neighbours 2 Bi at 2.96–3.16 Å, 8 Mg at 2.97–3.33 Å, 2 Mo at 3.02 Å
Mg ×2 at 0.5000 0.5000 0.6639; neighbours 10 Mg at 3.04–3.12 Å, 2 Bi at 3.15 Å
Bi ×2 at 0.5000 0.5000 0.1671; neighbours 10 Mg at 2.96–3.16 Å, 2 Mo at 3.13 Å
Mo ×2 at 0.0000 0.5000 0.3426; neighbours 10 Mg at 2.95–3.17 Å, 2 Bi at 3.13 Å
Volume 166.9 Å³ per formula unit, formation energy 29 kcal/mol

### Mg14MoBi
Space group P-6m2 (No. 187), 16 atoms in the conventional cell
Cell: a = 6.308 Å, c = 10.124 Å
Mg ×3 at 0.6638 0.8319 0.0000; neighbours 10 Mg at 3.03–3.18 Å, 2 Mo at 3.15 Å
Mg ×3 at 0.6683 0.8342 0.5000; neighbours 10 Mg at 3.10–3.24 Å, 2 Bi at 3.15 Å
Mg ×6 at 0.8289 0.1711 0.2366; neighbours 1 Mo at 2.98 Å, 10 Mg at 3.03–3.24 Å, 1 Bi at 3.20 Å
Mg ×2 at 0.3333 0.6667 0.2530; neighbours 12 Mg at 3.10–3.16 Å
Bi ×1 at 0.6667 0.3333 0.5000; neighbours 12 Mg at 3.15–3.20 Å
Mo ×1 at 0.6667 0.3333 0.0000; neighbours 12 Mg at 2.98–3.15 Å
Volume 348.9 Å³ per formula unit, formation energy 27 kcal/mol

### MgBiMoO5
Space group Pbca (No. 61), 64 atoms in the conventional cell
Cell: a = 5.275 Å, b = 15.495 Å, c = 9.782 Å
Mg ×8 at 0.9827 0.9194 0.3478; neighbours 6 O at 2.02–2.17 Å
Bi ×8 at 0.4273 0.7472 0.8654; neighbours 6 O at 2.13–2.75 Å
Mo ×8 at 0.5623 0.0674 0.3837; neighbours 6 O at 1.83–2.28 Å
O ×8 at 0.4517 0.1769 0.3097; neighbours 1 Mo at 1.93 Å, 2 Bi at 2.17–2.38 Å
O ×8 at 0.6777 0.5536 0.9834; neighbours 2 Mo at 1.83–2.20 Å, 1 Mg at 2.13 Å
O ×8 at 0.7207 0.6669 0.7715; neighbours 2 Mg at 2.06–2.17 Å, 2 Bi at 2.13–2.19 Å
O ×8 at 0.2384 0.0109 0.2572; neighbours 2 Mo at 1.88–2.28 Å, 2 Mg at 2.15–2.17 Å
O ×8 at 0.8125 0.3795 0.9893; neighbours 1 Mo at 1.87 Å, 1 Mg at 2.02 Å, 2 Bi at 2.73 Å
Volume 99.9 Å³ per formula unit, formation energy -367 kcal/mol